Crystal structures (calculated, ±4 kJ/mol per atom)

### CsYSeCl2O3
Space group P2_1/c (No. 14), 32 atoms in the conventional cell
Cell: a = 6.595 Å, b = 6.925 Å, c = 17.630 Å, β = 102.86 °
Cs ×4 at 0.7440 0.7100 0.5564
Y ×4 at 0.3603 0.8302 0.2419
Se ×4 at 0.1386 0.3226 0.2062
Cl ×4 at 0.3728 0.6884 0.8919
Cl ×4 at 0.2657 0.6396 0.5891
O ×4 at 0.3221 0.3440 0.7464
O ×4 at 0.6859 0.0054 0.2693
O ×4 at 0.9936 0.3389 0.2719
Volume 196.3 Å³ per formula unit, formation energy -1791 kJ/mol

### Cs2Ta6UCl15O3
Space group P-31c (No. 163), 54 atoms in the conventional cell
Cell: a = 9.141 Å, c = 16.977 Å
Cs ×4 at 0.3333 0.6667 0.4525
U ×2 at 0.3333 0.6667 0.7500
Ta ×12 at 0.1926 0.0141 0.1822
Cl ×12 at 0.9263 0.5289 0.3839
Cl ×12 at 0.2047 0.9841 0.4150
Cl ×6 at 0.2126 0.4253 0.2500
O ×6 at 0.8150 0.1850 0.2500
Volume 614.2 Å³ per formula unit, formation energy -5180 kJ/mol
Same arrangement of atoms: Cs2CeTa6Br15O3

### Cs2TmCl5O
Space group Pnma (No. 62), 36 atoms in the conventional cell
Cell: a = 13.774 Å, b = 11.198 Å, c = 7.225 Å
Cs ×8 at 0.6304 0.9834 0.7966
Tm ×4 at 0.8741 0.2500 0.7815
Cl ×4 at 0.0155 0.2500 0.5525
Cl ×4 at 0.7405 0.2500 0.0649
Cl ×8 at 0.8838 0.0200 0.7985
Cl ×4 at 0.7336 0.2500 0.5592
O ×4 at 0.8633 0.2500 0.0827
Volume 278.6 Å³ per formula unit, formation energy -1882 kJ/mol

### CsUCl4O3
Space group P-1 (No. 2), 18 atoms in the conventional cell
Cell: a = 6.702 Å, b = 7.949 Å, c = 9.753 Å, α = 72.35 °, β = 80.12 °, γ = 78.08 °
Cs ×2 at 0.2181 0.9270 0.7610
U ×2 at 0.5733 0.3549 0.7114
Cl ×2 at 0.2721 0.4078 0.5338
Cl ×2 at 0.7416 0.7518 0.9018
Cl ×2 at 0.2385 0.8857 0.4159
Cl ×2 at 0.8770 0.2780 0.8666
O ×2 at 0.4523 0.5520 0.7699
O ×2 at 0.4441 0.1770 0.8394
O ×2 at 0.8601 0.7063 0.7602
Volume 240.6 Å³ per formula unit, formation energy -1534 kJ/mol

### CsPb2Cl5
Space group I4/mcm (No. 140), 32 atoms in the conventional cell
Cell: a = 8.044 Å, c = 14.489 Å
Cs ×4 at 0.5000 0.5000 0.2500
Pb ×8 at 0.3316 0.8316 0.5000
Cl ×4 at 0.5000 0.5000 0.0000
Cl ×16 at 0.1548 0.3452 0.1270
Volume 234.4 Å³ per formula unit, formation energy -1185 kJ/mol
Same arrangement of atoms: InSn2Br5, CsSn2Cl5, TlSn2I5, KSn2Cl5

### Cs4PbCl6
Space group R-3c (No. 167), 66 atoms in the conventional cell
Cell: a = 13.001 Å, c = 16.429 Å
Cs ×6 at 0.3333 0.6667 0.9167
Cs ×18 at 0.3730 0.3730 0.2500
Pb ×6 at 0.3333 0.6667 0.1667
Cl ×36 at 0.4982 0.8587 0.0652
Volume 400.8 Å³ per formula unit, formation energy -2157 kJ/mol
Same arrangement of atoms: Ba4USe6, Ba4ZrO6, Rb4PbBr6, K4CdCl6